## Relaxed crystal structure (calculated, machine-learned potential, ±0.05 eV per atom)

### LiPb2Al2H4O4F6
Space group P-1 (No. 2), 19 atoms in the conventional cell
Cell: a = 4.589 Å, b = 7.020 Å, c = 7.610 Å, α = 116.82 °, β = 91.88 °, γ = 90.05 °
Li ×1 at 0.5000 0.5000 0.0000; neighbours 4 F at 1.82–2.06 Å
Al ×2 at 0.9562 0.2075 0.6700; neighbours 3 F at 1.76–1.82 Å, 3 O at 1.89–1.92 Å
H ×2 at 0.4007 0.9945 0.6382; neighbours 1 O at 0.97 Å
H ×2 at 0.3678 0.3756 0.5972; neighbours 1 O at 0.97 Å
Pb ×2 at 0.0401 0.2463 0.2300; neighbours 3 O at 2.31–2.72 Å, 2 F at 2.55–2.59 Å
O ×2 at 0.2011 0.9656 0.5862; neighbours 1 H at 0.97 Å, 2 Al at 1.89–1.90 Å, 1 Pb at 2.72 Å
O ×2 at 0.1613 0.3638 0.5600; neighbours 1 H at 0.97 Å, 1 Al at 1.92 Å, 2 Pb at 2.31–2.66 Å
F ×2 at 0.6841 0.4135 0.7314; neighbours 1 Al at 1.82 Å, 1 Li at 2.06 Å, 1 Pb at 2.59 Å
F ×2 at 0.7264 0.0876 0.7812; neighbours 1 Al at 1.80 Å, 1 Pb at 2.55 Å
F ×2 at 0.1703 0.3393 0.8888; neighbours 1 Al at 1.76 Å, 1 Li at 1.82 Å
Volume 218.6 Å³ per formula unit, formation energy -44.19 eV per formula unit